Crystal structures (computed, ±5 kJ/mol per atom)

K2Sm2IrO7
Space group R-3c (No. 167), 72 atoms in the conventional cell
Cell: a = 5.594 Å, c = 37.428 Å
K ×12 at 0.3333 0.6667 0.2535; neighbours 9 O at 2.62–3.23 Å
Sm ×12 at 0.0000 0.0000 0.1911; neighbours 10 O at 2.21–3.26 Å
Ir ×6 at 0.3333 0.6667 0.1667; neighbours 6 O at 1.93 Å
O ×36 at 0.6578 0.9113 0.1394; neighbours 1 Ir at 1.93 Å, 3 Sm at 2.34–3.26 Å, 2 K at 2.62–2.77 Å
O ×6 at 0.0000 0.0000 0.2500; neighbours 2 Sm at 2.21 Å, 6 K at 3.23 Å
Volume 169.0 Å³ per formula unit, formation energy -2658 kJ/mol

---

La4Ir
Space group Imma (No. 74), 20 atoms in the conventional cell
Cell: a = 8.983 Å, b = 9.002 Å, c = 8.504 Å
La ×8 at 0.2997 0.2500 0.0416; neighbours 2 Ir at 2.79–3.35 Å, 13 La at 3.60–5.04 Å
La ×8 at 0.0000 0.4502 0.7917; neighbours 2 Ir at 2.79–3.37 Å, 13 La at 3.60–5.04 Å
Ir ×4 at 0.5000 0.7500 0.6264; neighbours 8 La at 2.79–3.37 Å
Volume 171.9 Å³ per formula unit, formation energy -131 kJ/mol